Relaxed crystal structures (computed, machine-learned potential, ±5 kJ/mol per atom)

### SiO2
Space group P-1 (No. 2), 96 atoms in the conventional cell
Cell: a = 12.581 Å, b = 12.584 Å, c = 13.156 Å, α = 89.93 °, β = 89.99 °, γ = 89.99 °
Si ×2 at 0.3766 0.1194 0.8809; neighbours 4 O at 1.60–1.62 Å
Si ×2 at 0.1240 0.3796 0.6174; neighbours 4 O at 1.60 Å
Si ×2 at 0.8759 0.3738 0.3885; neighbours 4 O at 1.60–1.61 Å
Si ×2 at 0.8102 0.8040 0.2489; neighbours 4 O at 1.60 Å
Si ×2 at 0.6239 0.8716 0.8916; neighbours 4 O at 1.60–1.62 Å
Si ×2 at 0.1260 0.0016 0.3823; neighbours 4 O at 1.60–1.62 Å
Si ×2 at 0.1262 0.9983 0.6174; neighbours 4 O at 1.60–1.62 Å
Si ×2 at 0.8029 0.8077 0.7509; neighbours 4 O at 1.60 Å
Si ×2 at 0.6239 0.1195 0.8815; neighbours 4 O at 1.60–1.62 Å
Si ×2 at 0.3769 0.8715 0.8909; neighbours 4 O at 1.60–1.62 Å
Si ×2 at 0.1241 0.3737 0.3886; neighbours 4 O at 1.60–1.61 Å
Si ×2 at 0.0003 0.1269 0.8828; neighbours 4 O at 1.59–1.62 Å
Si ×2 at 0.1893 0.8037 0.2487; neighbours 4 O at 1.60 Å
Si ×2 at 0.0004 0.8793 0.8759; neighbours 4 O at 1.59–1.62 Å
Si ×2 at 0.8759 0.3797 0.6173; neighbours 4 O at 1.60–1.62 Å
Si ×2 at 0.1979 0.8078 0.7507; neighbours 4 O at 1.60 Å
O ×2 at 0.8359 0.3532 0.5035; neighbours 2 Si at 1.61 Å
O ×2 at 0.6533 0.0050 0.1203; neighbours 2 Si at 1.61 Å
O ×2 at 0.8963 0.1786 0.1679; neighbours 2 Si at 1.60 Å
O ×2 at 0.8108 0.3020 0.3103; neighbours 2 Si at 1.60 Å
O ×2 at 0.8111 0.6883 0.3005; neighbours 2 Si at 1.60 Å
O ×2 at 0.5005 0.8546 0.8661; neighbours 2 Si at 1.60 Å
O ×2 at 0.1925 0.9056 0.6723; neighbours 2 Si at 1.60 Å
O ×2 at 0.1048 0.1862 0.8419; neighbours 2 Si at 1.61 Å
O ×2 at 0.1888 0.6881 0.3005; neighbours 2 Si at 1.60 Å
O ×2 at 0.8412 0.1106 0.6657; neighbours 2 Si at 1.60 Å
O ×2 at 0.8413 0.8896 0.3343; neighbours 2 Si at 1.60 Å
O ×2 at 0.8979 0.8203 0.8313; neighbours 2 Si at 1.60 Å
O ×2 at 0.1923 0.0941 0.3273; neighbours 2 Si at 1.60 Å
O ×2 at 0.3074 0.1952 0.1882; neighbours 2 Si at 1.60 Å
O ×2 at 0.3459 0.0048 0.1196; neighbours 2 Si at 1.61 Å
O ×2 at 0.8422 0.9998 0.5001; neighbours 2 Si at 1.60 Å
O ×2 at 0.0000 0.3433 0.3809; neighbours 2 Si at 1.61 Å
O ×2 at 0.6931 0.8214 0.2035; neighbours 2 Si at 1.60 Å
O ×2 at 0.8105 0.6981 0.6895; neighbours 2 Si at 1.60 Å
O ×2 at 0.6914 0.1952 0.1892; neighbours 2 Si at 1.60 Å
O ×2 at 0.9999 0.3495 0.6262; neighbours 2 Si at 1.61 Å
O ×2 at 0.9998 0.8683 0.9964; neighbours 2 Si at 1.59 Å
O ×2 at 0.1641 0.3531 0.5036; neighbours 2 Si at 1.61 Å
O ×2 at 0.1036 0.8127 0.1583; neighbours 2 Si at 1.60 Å
O ×2 at 0.1407 0.5036 0.6410; neighbours 2 Si at 1.60 Å
O ×2 at 0.4996 0.8651 0.1460; neighbours 2 Si at 1.61 Å
O ×2 at 0.0002 0.9769 0.6286; neighbours 2 Si at 1.62 Å
O ×2 at 0.8592 0.5036 0.6409; neighbours 2 Si at 1.60 Å
O ×2 at 0.9999 0.9956 0.1540; neighbours 2 Si at 1.62 Å
O ×2 at 0.6476 0.1659 0.9938; neighbours 2 Si at 1.62 Å
O ×2 at 0.6939 0.1790 0.7975; neighbours 2 Si at 1.60 Å
O ×2 at 0.6477 0.8343 0.0070; neighbours 2 Si at 1.62 Å
Volume 65.1 Å³ per formula unit, formation energy -911 kJ/mol

### TbNd3Fe34
Space group Cm (No. 8), 76 atoms in the conventional cell
Cell: a = 9.660 Å, b = 8.543 Å, c = 12.895 Å, β = 99.40 °
Tb ×2 at 0.8398 0.5000 0.3300; neighbours 19 Fe at 3.03–3.27 Å, 3 Nd at 3.97–4.94 Å
Nd ×2 at 0.8414 0.5000 0.8294; neighbours 19 Fe at 3.05–3.29 Å, 4 Nd at 3.96–4.94 Å
Nd ×2 at 0.1582 0.5000 0.1708; neighbours 19 Fe at 3.04–3.30 Å, 3 Tb at 3.97–4.94 Å, 1 Nd at 4.93 Å
Nd ×2 at 0.1592 0.5000 0.6705; neighbours 19 Fe at 3.05–3.30 Å, 3 Nd at 3.96–4.94 Å
Fe ×4 at 0.9054 0.2490 0.1724; neighbours 9 Fe at 2.46–2.66 Å, 1 Tb at 3.09 Å, 2 Nd at 3.19–3.25 Å
Fe ×4 at 0.9053 0.2484 0.6710; neighbours 9 Fe at 2.46–2.65 Å, 3 Nd at 3.10–3.26 Å
Fe ×2 at 0.1558 0.5000 0.4224; neighbours 9 Fe at 2.47–2.66 Å, 1 Tb at 3.09 Å, 2 Nd at 3.19–3.25 Å
Fe ×2 at 0.1575 0.5000 0.9235; neighbours 9 Fe at 2.46–2.66 Å, 3 Nd at 3.10–3.26 Å
Fe ×4 at 0.0942 0.7513 0.3284; neighbours 9 Fe at 2.45–2.65 Å, 1 Nd at 3.09 Å, 2 Tb at 3.18–3.27 Å
Fe ×4 at 0.0950 0.7518 0.8286; neighbours 9 Fe at 2.46–2.65 Å, 3 Nd at 3.10–3.26 Å
Fe ×2 at 0.8431 0.5000 0.0783; neighbours 9 Fe at 2.46–2.65 Å, 2 Nd at 3.08–3.21 Å, 1 Tb at 3.25 Å
Fe ×2 at 0.8429 0.5000 0.5756; neighbours 9 Fe at 2.46–2.65 Å, 2 Nd at 3.10–3.28 Å, 1 Tb at 3.16 Å
Fe ×2 at 0.5006 0.5000 0.2505; neighbours 10 Fe at 2.44–2.61 Å, 1 Tb at 3.27 Å, 1 Nd at 3.30 Å
Fe ×2 at 0.5001 0.5000 0.7497; neighbours 10 Fe at 2.44–2.63 Å, 2 Nd at 3.29 Å
Fe ×4 at 0.7498 0.2505 0.4991; neighbours 10 Fe at 2.43–2.62 Å, 1 Tb at 3.27 Å, 1 Nd at 3.30 Å
Fe ×4 at 0.7504 0.2500 0.0006; neighbours 10 Fe at 2.44–2.62 Å, 2 Nd at 3.29 Å
Fe ×2 at 0.5961 0.5000 0.4511; neighbours 13 Fe at 2.40–2.77 Å, 1 Tb at 3.03 Å
Fe ×2 at 0.5967 0.5000 0.9525; neighbours 13 Fe at 2.40–2.77 Å, 1 Nd at 3.05 Å
Fe ×2 at 0.4046 0.5000 0.0489; neighbours 13 Fe at 2.40–2.76 Å, 1 Nd at 3.06 Å
Fe ×2 at 0.4034 0.5000 0.5471; neighbours 13 Fe at 2.40–2.77 Å, 1 Nd at 3.05 Å
Fe ×4 at 0.0005 0.7104 0.0007; neighbours 10 Fe at 2.44–2.75 Å, 2 Nd at 3.04–3.06 Å
Fe ×4 at 0.9994 0.7082 0.4989; neighbours 10 Fe at 2.44–2.77 Å, 1 Tb at 3.03 Å, 1 Nd at 3.05 Å
Fe ×4 at 0.6465 0.6452 0.1467; neighbours 11 Fe at 2.44–3.55 Å, 1 Tb at 3.03 Å, 1 Nd at 3.05 Å
Fe ×4 at 0.1445 0.1450 0.6441; neighbours 10 Fe at 2.44–2.75 Å, 2 Nd at 3.05 Å
Fe ×4 at 0.8540 0.1462 0.3539; neighbours 11 Fe at 2.43–3.55 Å, 1 Tb at 3.04 Å, 1 Nd at 3.04 Å
Fe ×4 at 0.8556 0.1449 0.8555; neighbours 10 Fe at 2.44–2.76 Å, 2 Nd at 3.05 Å
Volume 524.9 Å³ per formula unit, formation energy 115 kJ/mol

### MgEu2In
Space group Fm-3m (No. 225), 16 atoms in the conventional cell
Cell: a = 7.976 Å
Eu ×8 at 0.7500 0.7500 0.7500; neighbours 4 In at 3.45 Å, 4 Mg at 3.45 Å, 6 Eu at 3.99 Å
Mg ×4 at 0.5000 0.0000 0.0000; neighbours 8 Eu at 3.45 Å
In ×4 at 0.5000 0.5000 0.0000; neighbours 8 Eu at 3.45 Å
Volume 126.8 Å³ per formula unit, formation energy -131 kJ/mol

### Pr2Te4O11
Space group C2/c (No. 15), 68 atoms in the conventional cell
Cell: a = 12.626 Å, b = 5.217 Å, c = 16.241 Å, β = 106.01 °
Pr ×8 at 0.1184 0.2554 0.0376; neighbours 8 O at 2.37–2.60 Å
Te ×8 at 0.1196 0.7284 0.2027; neighbours 4 O at 1.83–2.43 Å
Te ×8 at 0.1301 0.2789 0.3714; neighbours 3 O at 1.87 Å
O ×4 at 0.0000 0.8563 0.2500; neighbours 2 Te at 1.99 Å
O ×8 at 0.3521 0.5541 0.3275; neighbours 1 Te at 1.83 Å, 1 Pr at 2.37 Å
O ×8 at 0.9743 0.5945 0.3989; neighbours 1 Te at 1.88 Å, 2 Pr at 2.50–2.60 Å
O ×8 at 0.0721 0.1201 0.4523; neighbours 1 Te at 1.87 Å, 2 Pr at 2.38–2.56 Å
O ×8 at 0.7502 0.4333 0.8705; neighbours 2 Te at 1.88–2.43 Å, 1 Pr at 2.50 Å
O ×8 at 0.2071 0.4615 0.9426; neighbours 1 Te at 1.87 Å, 2 Pr at 2.40–2.42 Å
Volume 257.1 Å³ per formula unit, formation energy -3339 kJ/mol